Crystal structures of PrZr3F15 (calculated, machine-learned potential, ±12 kJ/mol)

1) C2/c, 258.5 Å³ per formula unit, relative energy 5.5 kJ/mol; a = 10.603 Å, b = 12.439 Å, c = 8.172 Å, β = 106.4 °
   Pr: 8 F at 2.31–2.37 Å
   Zr: 6 to 8 F at 1.98–2.39 Å
   F: 1 to 2 Zr at 1.98–2.39 Å, 0 to 1 Pr at 2.31–2.37 Å
2) R3m, 266.4 Å³ per formula unit, relative energy 4.9 kJ/mol; a = 12.270 Å, c = 6.130 Å
   Pr: 9 F at 2.34–2.42 Å
   Zr: 7 F at 1.97–2.17 Å
   F: 1 to 2 Zr at 1.97–2.17 Å, 0 to 1 Pr at 2.34–2.42 Å
3) P-1, 257.4 Å³ per formula unit, relative energy 0.0 kJ/mol; a = 8.141 Å, b = 8.163 Å, c = 16.336 Å, α = 100.1 °, β = 100.0 °, γ = 99.8 °
   Pr: 8 F at 2.30–2.41 Å
   Zr: 6 to 8 F at 1.98–2.38 Å
   F: 1 to 2 Zr at 1.98–2.38 Å, 0 to 1 Pr at 2.30–2.41 Å

---

Crystal structures of Pt (±0.15 kcal/mol)

1) Fm-3m, 14.9 Å³ per formula unit, relative energy 0.0 kcal/mol
   Pt: 12 Pt at 2.76 Å
2) Im-3m, 15.1 Å³ per formula unit, relative energy 2.2 kcal/mol
   Pt: 14 Pt at 2.70–3.11 Å
3) P6_3/mmc, 15.0 Å³ per formula unit, relative energy 1.3 kcal/mol
   Pt: 12 Pt at 2.73–2.81 Å

---

Crystal structures of Pt2H22C6SO6 (±7 meV/atom)

A) P1, 324.3 Å³ per formula unit, relative energy 113 meV/atom; a = 7.070 Å, b = 9.588 Å, c = 9.861 Å, α = 87.5 °, β = 82.0 °, γ = 78.5 °
   H: 0 to 1 C at 1.08–1.19 Å, 0 to 1 O at 0.97–1.08 Å, 0 to 1 Pt at 1.63–1.99 Å
   Pt: 0 to 3 H at 1.63–1.99 Å, 2 O at 1.98–2.25 Å, 3 C at 2.00–2.42 Å
   C: 2 to 4 H at 1.08–1.19 Å, 1 Pt at 2.00–2.42 Å, 0 to 1 O at 1.36–1.44 Å
   S: 4 O at 1.43–1.55 Å
   O: 0 to 2 H at 0.97–1.08 Å, 0 to 1 C at 1.36–1.44 Å, 0 to 1 S at 1.43–1.55 Å, 0 to 1 Pt at 1.98–2.25 Å

B) P2_1, 324.9 Å³ per formula unit, relative energy 0 meV/atom; a = 8.932 Å, b = 7.236 Å, c = 10.206 Å, β = 99.9 °
   H: 0 to 1 C at 1.09 Å, 0 to 1 O at 0.97–0.99 Å
   Pt: 3 C at 2.01 Å, 3 O at 2.20–2.33 Å
   C: 3 H at 1.09 Å, 1 Pt at 2.01 Å
   S: 4 O at 1.47–1.49 Å
   O: 0 to 2 H at 0.97–0.99 Å, 0 to 2 Pt at 2.20–2.33 Å, 0 to 1 S at 1.47–1.49 Å

---

Crystal structures of Pt3Bi (±3 kJ/mol)

A) I4/mmm, 68.6 Å³ per formula unit, energy above the lowest 8.3 kJ/mol; a = 4.067 Å, c = 8.289 Å
   Bi (0.500, 0.500, 0.500): 12 Pt at 2.88–2.90 Å
   Pt (0.000, 0.500, 0.250): 8 Pt at 2.88–2.90 Å, 4 Bi at 2.90 Å
   Pt (0.000, 0.000, 0.500): 4 Bi at 2.88 Å, 8 Pt at 2.90 Å

B) Pm-3m, 68.3 Å³ per formula unit, energy above the lowest 0.0 kJ/mol; a = 4.088 Å
   Bi (0.000, 0.000, 0.000): 12 Pt at 2.89 Å
   Pt (0.000, 0.500, 0.500): 8 Pt at 2.89 Å, 4 Bi at 2.89 Å

---

Crystal structures of Pt3Cd

A) Pm-3m, 62.5 Å³ per formula unit, energy above the lowest 1.3 kJ/mol; a = 3.968 Å
   Cd (0.500, 0.500, 0.500): 12 Pt at 2.81 Å
   Pt (0.500, 0.000, 0.000): 4 Cd at 2.81 Å, 8 Pt at 2.81 Å
B) R-3m, 62.7 Å³ per formula unit, energy above the lowest 43.2 kJ/mol; a = 2.818 Å, c = 27.324 Å
   Cd (0.000, 0.000, 0.000): 6 Pt at 2.81 Å, 6 Cd at 2.82 Å
   Pt (0.333, 0.667, 0.916): 9 Pt at 2.78–2.82 Å, 3 Cd at 2.81 Å
   Pt (0.667, 0.333, 0.833): 12 Pt at 2.78–2.82 Å
C) Cmmm, 62.4 Å³ per formula unit, energy above the lowest 0.0 kJ/mol; a = 5.683 Å, b = 7.804 Å, c = 2.814 Å
   Cd (0.000, 0.000, 0.000): 10 Pt at 2.79–2.84 Å, 2 Cd at 2.81 Å
   Pt (0.500, 0.000, 0.000): 10 Pt at 2.79–2.81 Å, 2 Cd at 2.84 Å
   Pt (0.750, 0.250, 0.500): 8 Pt at 2.79–2.84 Å, 4 Cd at 2.79 Å

---

Crystal structures of Pt3Ga (±7 meV/atom)

a) I4/mcm, 58.6 Å³ per formula unit, relative energy 6 meV/atom
   Ga: 12 Pt at 2.55–2.99 Å
   Pt: 4 Ga at 2.55–2.99 Å, 9 Pt at 2.76–3.22 Å
   Pt: 4 Ga at 2.72 Å, 8 Pt at 2.78 Å
b) P4/mbm, 58.6 Å³ per formula unit, relative energy 0 meV/atom
   Ga: 12 Pt at 2.55–3.18 Å
   Pt: 4 Ga at 2.64–2.71 Å, 8 Pt at 2.73–2.79 Å
   Pt: 4 Ga at 2.55–3.18 Å, 9 Pt at 2.77–2.92 Å
   Pt: 4 Ga at 2.73 Å, 8 Pt at 2.77–2.79 Å
c) I4/mcm, 59.7 Å³ per formula unit, relative energy 148 meV/atom
   Ga: 8 Pt at 2.56–2.83 Å, 2 Ga at 2.83 Å
   Pt: 4 Ga at 2.56–2.83 Å, 10 Pt at 2.70–3.26 Å
   Pt: 10 Pt at 2.70–2.83 Å